# Relaxed crystal structures (calculated, from a machine-learned potential, ±1.2 kcal/mol per atom)

Na2H14CO10
Space group Pbca (No. 61), 216 atoms in the conventional cell
Cell: a = 6.896 Å, b = 14.442 Å, c = 19.188 Å
Na ×8 at 0.9480 0.5056 0.7359; neighbours 6 O at 2.34–2.43 Å
Na ×8 at 0.6476 0.4468 0.5567; neighbours 6 O at 2.35–2.47 Å
H ×8 at 0.0032 0.5357 0.5803; neighbours 1 O at 0.98 Å
H ×8 at 0.0090 0.4312 0.6018; neighbours 1 O at 0.98 Å
H ×8 at 0.8551 0.1548 0.7071; neighbours 1 O at 0.97 Å
H ×8 at 0.2169 0.6619 0.7161; neighbours 1 O at 0.98 Å
H ×8 at 0.6771 0.3596 0.7108; neighbours 1 O at 0.98 Å
H ×8 at 0.7377 0.1574 0.2875; neighbours 1 O at 0.97 Å
H ×8 at 0.7298 0.2657 0.6210; neighbours 1 O at 0.98 Å
H ×8 at 0.5038 0.2832 0.6298; neighbours 1 O at 0.98 Å
H ×8 at 0.8887 0.1403 0.5429; neighbours 1 O at 0.97 Å
H ×8 at 0.7757 0.1277 0.4736; neighbours 1 O at 0.98 Å
H ×8 at 0.2958 0.5103 0.6290; neighbours 1 O at 0.96 Å
H ×8 at 0.0443 0.0849 0.6337; neighbours 1 O at 0.98 Å
H ×8 at 0.3420 0.1647 0.5686; neighbours 1 O at 0.97 Å
H ×8 at 0.5572 0.8466 0.5041; neighbours 1 O at 0.98 Å
C ×8 at 0.3996 0.7543 0.6141; neighbours 3 O at 1.28 Å
O ×8 at 0.9536 0.4913 0.6143; neighbours 2 H at 0.98 Å, 2 Na at 2.34–2.47 Å
O ×8 at 0.1964 0.6185 0.7546; neighbours 2 H at 0.97 Å, 2 Na at 2.39 Å
O ×8 at 0.7050 0.3912 0.7548; neighbours 2 H at 0.97 Å, 2 Na at 2.38–2.43 Å
O ×8 at 0.6306 0.3132 0.6275; neighbours 2 H at 0.98 Å, 1 Na at 2.36 Å
O ×8 at 0.1323 0.9030 0.4952; neighbours 2 H at 0.97 Å, 2 Na at 2.35–2.39 Å
O ×8 at 0.0685 0.0184 0.6390; neighbours 2 H at 0.96–0.98 Å, 2 Na at 2.41 Å
O ×8 at 0.6341 0.8793 0.4687; neighbours 2 H at 0.97 Å, 1 Na at 2.46 Å
O ×8 at 0.5456 0.6998 0.6229; neighbours 1 C at 1.29 Å
O ×8 at 0.4139 0.8249 0.5741; neighbours 1 C at 1.28 Å
O ×8 at 0.7373 0.7633 0.3553; neighbours 1 C at 1.29 Å
Volume 238.9 Å³ per formula unit, formation energy -817 kcal/mol

NaHCO3
Space group P2_1/c (No. 14), 24 atoms in the conventional cell
Cell: a = 3.411 Å, b = 9.620 Å, c = 7.979 Å, β = 111.36 °
Na ×4 at 0.9262 0.5035 0.2114; neighbours 6 O at 2.34–2.43 Å
H ×4 at 0.1863 0.7395 0.6490; neighbours 1 O at 1.00 Å
C ×4 at 0.7153 0.7360 0.4254; neighbours 3 O at 1.25–1.34 Å
O ×4 at 0.6927 0.8659 0.4308; neighbours 1 C at 1.25 Å, 3 Na at 2.40–2.43 Å
O ×4 at 0.4924 0.6596 0.2976; neighbours 1 C at 1.26 Å, 2 Na at 2.34–2.38 Å
O ×4 at 0.0016 0.6694 0.5634; neighbours 1 H at 1.00 Å, 1 C at 1.34 Å, 1 Na at 2.39 Å
Volume 60.9 Å³ per formula unit, formation energy -233 kcal/mol

Na2H2CO4
Space group Pca2_1 (No. 29), 36 atoms in the conventional cell
Cell: a = 10.658 Å, b = 5.202 Å, c = 6.343 Å
Na ×4 at 0.1922 0.8541 0.9938; neighbours 6 O at 2.31–2.53 Å
Na ×4 at 0.0028 0.3704 0.0700; neighbours 7 O at 2.27–2.92 Å
H ×4 at 0.9361 0.8244 0.1481; neighbours 1 O at 0.98 Å
H ×4 at 0.9103 0.9001 0.9191; neighbours 1 O at 0.99 Å
C ×4 at 0.2551 0.3926 0.7849; neighbours 3 O at 1.28 Å
O ×4 at 0.1372 0.4457 0.7988; neighbours 1 C at 1.29 Å, 3 Na at 2.27–2.53 Å
O ×4 at 0.3367 0.5730 0.7992; neighbours 1 C at 1.28 Å, 4 Na at 2.45–2.48 Å
O ×4 at 0.2900 0.1582 0.7565; neighbours 1 C at 1.29 Å, 3 Na at 2.31–2.74 Å
O ×4 at 0.9719 0.9262 0.0335; neighbours 2 H at 0.98 Å, 3 Na at 2.35–2.92 Å
Volume 87.9 Å³ per formula unit, formation energy -351 kcal/mol

NaH5CO4
Space group Cmce (No. 64), 88 atoms in the conventional cell
Cell: a = 7.023 Å, b = 14.420 Å, c = 8.557 Å
Na ×8 at 0.2605 0.0000 0.5000; neighbours 6 O at 2.35–2.49 Å
H ×16 at 0.1537 0.3693 0.2090; neighbours 1 O at 0.97 Å
H ×8 at 0.0000 0.4131 0.7212; neighbours 1 O at 0.98 Å
H ×8 at 0.0000 0.3388 0.5943; neighbours 1 O at 0.98 Å
H ×8 at 0.5000 0.2323 0.1350; neighbours 1 C at 1.10 Å
C ×8 at 0.0000 0.3181 0.9615; neighbours 1 H at 1.10 Å, 2 O at 1.25 Å
O ×8 at 0.5000 0.0974 0.0728; neighbours 1 C at 1.25 Å, 2 Na at 2.39 Å
O ×8 at 0.5000 0.2138 0.9014; neighbours 1 C at 1.26 Å
O ×8 at 0.0000 0.4060 0.6075; neighbours 2 H at 0.98 Å, 2 Na at 2.35 Å
O ×8 at 0.7500 0.4113 0.2500; neighbours 2 H at 0.97 Å, 2 Na at 2.49 Å
Volume 108.3 Å³ per formula unit, formation energy -319 kcal/mol

Na2H3CO6
Space group Pbca (No. 61), 96 atoms in the conventional cell
Cell: a = 6.638 Å, b = 15.692 Å, c = 9.033 Å
Na ×8 at 0.7514 0.9900 0.7650; neighbours 7 O at 2.35–2.99 Å
Na ×8 at 0.7434 0.7505 0.5009; neighbours 6 O at 2.31–2.52 Å
H ×8 at 0.4444 0.8134 0.7750; neighbours 1 O at 1.01 Å
H ×8 at 0.5494 0.8963 0.0145; neighbours 1 O at 1.01 Å
H ×8 at 0.5492 0.9189 0.4730; neighbours 1 O at 1.01 Å
C ×8 at 0.4968 0.6617 0.7527; neighbours 3 O at 1.28 Å
O ×8 at 0.4897 0.7310 0.6769; neighbours 1 C at 1.29 Å, 2 Na at 2.31–2.34 Å
O ×8 at 0.5068 0.5893 0.6862; neighbours 1 C at 1.29 Å, 2 Na at 2.35 Å
O ×8 at 0.4942 0.6656 0.8946; neighbours 1 C at 1.28 Å, 2 Na at 2.32 Å
O ×8 at 0.4027 0.8632 0.8386; neighbours 1 H at 1.01 Å, 1 O at 1.46 Å, 2 Na at 2.42–2.52 Å
O ×8 at 0.5936 0.8843 0.9098; neighbours 1 H at 1.01 Å, 1 O at 1.46 Å, 2 Na at 2.36–2.48 Å
O ×8 at 0.5898 0.9751 0.5187; neighbours 1 H at 1.01 Å, 1 O at 1.47 Å, 3 Na at 2.48–2.99 Å
Volume 117.6 Å³ per formula unit, formation energy -365 kcal/mol

NaH3C2O5
Space group P-1 (No. 2), 22 atoms in the conventional cell
Cell: a = 5.710 Å, b = 6.352 Å, c = 6.628 Å, α = 75.14 °, β = 84.80 °, γ = 69.65 °
Na ×2 at 0.2406 0.7477 0.0280; neighbours 6 O at 2.30–2.43 Å
H ×2 at 0.7637 0.8085 0.2250; neighbours 1 O at 0.97 Å
H ×2 at 0.7419 0.7874 0.9981; neighbours 1 O at 0.97 Å
H ×2 at 0.0163 0.7456 0.6065; neighbours 1 O at 1.01 Å
C ×2 at 0.3538 0.7425 0.5391; neighbours 2 O at 1.21–1.31 Å, 1 C at 1.55 Å
C ×2 at 0.5972 0.7251 0.6386; neighbours 2 O at 1.25 Å, 1 C at 1.55 Å
O ×2 at 0.3415 0.7545 0.3547; neighbours 1 C at 1.21 Å, 1 Na at 2.31 Å
O ×2 at 0.1724 0.7371 0.6746; neighbours 1 H at 1.01 Å, 1 C at 1.31 Å, 1 Na at 2.43 Å
O ×2 at 0.6101 0.6675 0.8331; neighbours 1 C at 1.25 Å, 2 Na at 2.34–2.42 Å
O ×2 at 0.7607 0.7674 0.5122; neighbours 1 C at 1.25 Å
O ×2 at 0.8168 0.8525 0.0815; neighbours 2 H at 0.97 Å, 2 Na at 2.30–2.37 Å
Volume 108.9 Å³ per formula unit, formation energy -345 kcal/mol

NaPrH4CP2O7
Space group P2_1/c (No. 14), 64 atoms in the conventional cell
Cell: a = 6.774 Å, b = 14.955 Å, c = 6.676 Å, β = 90.38 °
Na ×4 at 0.1933 0.4616 0.1478; neighbours 6 O at 2.31–2.52 Å
Pr ×4 at 0.3179 0.5998 0.6034; neighbours 8 O at 2.28–2.73 Å
P ×4 at 0.1768 0.3997 0.6360; neighbours 3 O at 1.51–1.55 Å, 1 C at 1.79 Å
P ×4 at 0.4709 0.6602 0.1031; neighbours 3 O at 1.52 Å, 1 C at 1.80 Å
H ×4 at 0.0574 0.7232 0.8856; neighbours 1 O at 0.97 Å
H ×4 at 0.1129 0.6450 0.0182; neighbours 1 O at 0.97 Å
H ×4 at 0.1963 0.2866 0.8852; neighbours 1 C at 1.09 Å
H ×4 at 0.3310 0.2588 0.6717; neighbours 1 C at 1.09 Å
C ×4 at 0.2984 0.3133 0.7746; neighbours 2 H at 1.09 Å, 2 P at 1.79–1.80 Å
O ×4 at 0.3482 0.6002 0.2381; neighbours 1 P at 1.52 Å, 1 Na at 2.40 Å, 1 Pr at 2.45 Å
O ×4 at 0.5135 0.6135 0.9047; neighbours 1 P at 1.53 Å, 1 Na at 2.31 Å, 1 Pr at 2.41 Å
O ×4 at 0.3243 0.4381 0.4826; neighbours 1 P at 1.55 Å, 1 Na at 2.43 Å, 2 Pr at 2.55 Å
O ×4 at 0.1257 0.4772 0.7773; neighbours 1 P at 1.54 Å, 2 Na at 2.40–2.52 Å, 1 Pr at 2.53 Å
O ×4 at 0.9994 0.3568 0.5363; neighbours 1 P at 1.51 Å, 1 Pr at 2.42 Å
O ×4 at 0.0592 0.6581 0.8867; neighbours 2 H at 0.97 Å, 1 Na at 2.48 Å, 1 Pr at 2.73 Å
O ×4 at 0.3733 0.7505 0.0688; neighbours 1 P at 1.52 Å, 1 Pr at 2.28 Å
Volume 169.1 Å³ per formula unit, formation energy -762 kcal/mol

Na2Sc2H12C4P4O13
Space group P2/c (No. 13), 148 atoms in the conventional cell
Cell: a = 17.722 Å, b = 5.368 Å, c = 25.039 Å, β = 134.93 °
Na ×4 at 0.8928 0.7323 0.1051; neighbours 8 O at 2.38–3.01 Å
Na ×4 at 0.8159 0.2387 0.2122; neighbours 8 O at 2.36–3.00 Å
Sc ×4 at 0.9824 0.2629 0.0795; neighbours 6 O at 2.03–2.15 Å
Sc ×4 at 0.6768 0.7620 0.0974; neighbours 6 O at 2.03–2.14 Å
P ×4 at 0.1324 0.7498 0.2015; neighbours 3 O at 1.52 Å, 1 C at 1.78 Å
P ×4 at 0.7711 0.2487 0.0694; neighbours 3 O at 1.52 Å, 1 C at 1.78 Å
P ×4 at 0.8631 0.7772 0.9571; neighbours 3 O at 1.52 Å, 1 C at 1.80 Å
P ×4 at 0.5509 0.2770 0.0940; neighbours 3 O at 1.52 Å, 1 C at 1.80 Å
H ×4 at 0.2550 0.9468 0.2045; neighbours 1 C at 1.09 Å
H ×4 at 0.6557 0.4536 0.9509; neighbours 1 C at 1.09 Å
H ×4 at 0.1736 0.7313 0.1289; neighbours 1 C at 1.09 Å
H ×4 at 0.5855 0.2351 0.9555; neighbours 1 C at 1.09 Å
H ×4 at 0.2810 0.6233 0.2235; neighbours 1 C at 1.09 Å
H ×4 at 0.6673 0.1311 0.9423; neighbours 1 C at 1.09 Å
H ×4 at 0.6828 0.8570 0.8393; neighbours 1 C at 1.09 Å
H ×4 at 0.4952 0.3529 0.1565; neighbours 1 C at 1.09 Å
H ×4 at 0.6897 0.7580 0.9099; neighbours 1 C at 1.09 Å
H ×4 at 0.6287 0.2495 0.2199; neighbours 1 C at 1.09 Å
H ×4 at 0.7039 0.5367 0.8649; neighbours 1 C at 1.09 Å
H ×4 at 0.5235 0.0322 0.1593; neighbours 1 C at 1.09 Å
C ×4 at 0.2186 0.7630 0.1880; neighbours 3 H at 1.09 Å, 1 P at 1.78 Å
C ×4 at 0.6586 0.2681 0.9698; neighbours 3 H at 1.09 Å, 1 P at 1.78 Å
C ×4 at 0.7215 0.7272 0.8859; neighbours 3 H at 1.09 Å, 1 P at 1.80 Å
C ×4 at 0.5489 0.2224 0.1638; neighbours 3 H at 1.09 Å, 1 P at 1.80 Å
O ×4 at 0.0812 0.4914 0.1790; neighbours 1 P at 1.53 Å, 1 Sc at 2.15 Å, 2 Na at 2.36–2.74 Å
O ×4 at 0.7747 0.9889 0.0962; neighbours 1 P at 1.53 Å, 1 Sc at 2.14 Å, 2 Na at 2.38–2.79 Å
O ×4 at 0.0482 0.9549 0.1545; neighbours 1 P at 1.53 Å, 1 Sc at 2.13 Å, 2 Na at 2.39–2.81 Å
O ×4 at 0.7626 0.4535 0.1076; neighbours 1 P at 1.53 Å, 1 Sc at 2.14 Å, 2 Na at 2.37–2.79 Å
O ×4 at 0.8720 0.2904 0.0875; neighbours 1 P at 1.52 Å, 1 Sc at 2.11 Å, 2 Na at 2.39–3.01 Å
O ×4 at 0.8022 0.7951 0.2157; neighbours 1 P at 1.52 Å, 1 Sc at 2.11 Å, 2 Na at 2.40–3.00 Å
O ×4 at 0.8802 0.0409 0.9863; neighbours 1 P at 1.52 Å, 1 Sc at 2.04 Å
O ×4 at 0.5947 0.5391 0.1083; neighbours 1 P at 1.52 Å, 1 Sc at 2.05 Å
O ×4 at 0.9102 0.5897 0.0197; neighbours 1 P at 1.52 Å, 1 Sc at 2.06 Å, 1 Na at 2.49 Å
O ×4 at 0.6274 0.0880 0.1081; neighbours 1 P at 1.52 Å, 1 Sc at 2.06 Å, 1 Na at 2.51 Å
O ×4 at 0.0977 0.2593 0.0801; neighbours 1 P at 1.52 Å, 1 Sc at 2.03 Å
O ×4 at 0.5624 0.7525 0.9827; neighbours 1 P at 1.52 Å, 1 Sc at 2.03 Å
O ×2 at 0.0000 0.8655 0.2500; neighbours 1 O at 1.21 Å, 2 Na at 2.75 Å
O ×2 at 0.0000 0.0901 0.2500; neighbours 1 O at 1.21 Å, 2 Na at 2.80 Å
Volume 421.6 Å³ per formula unit, formation energy -1426 kcal/mol

# Relaxed crystal structure

### NaZnH2C2PO6
Space group Pbca (No. 61), 104 atoms in the conventional cell
Cell: a = 9.654 Å, b = 10.714 Å, c = 10.113 Å
Na ×8 at 0.5835 0.0755 0.6246; neighbours 6 O at 2.30–2.91 Å
Zn ×8 at 0.4160 0.8943 0.8214; neighbours 6 O at 1.99–2.23 Å
P ×8 at 0.7204 0.0386 0.9044; neighbours 3 O at 1.51 Å, 1 C at 1.84 Å
H ×8 at 0.8200 0.2489 0.7154; neighbours 1 O at 0.99 Å
H ×8 at 0.7780 0.2586 0.9344; neighbours 1 C at 1.09 Å
C ×8 at 0.4436 0.7586 0.0907; neighbours 2 O at 1.25 Å, 1 C at 1.52 Å
C ×8 at 0.7040 0.2073 0.8733; neighbours 1 H at 1.09 Å, 1 O at 1.43 Å, 1 C at 1.52 Å, 1 P at 1.84 Å
O ×8 at 0.8601 0.9948 0.8516; neighbours 1 P at 1.52 Å, 1 Zn at 2.12 Å, 2 Na at 2.34–2.91 Å
O ×8 at 0.7145 0.0221 0.0539; neighbours 1 P at 1.52 Å, 1 Zn at 1.99 Å, 1 Na at 2.33 Å
O ×8 at 0.5989 0.9842 0.8296; neighbours 1 P at 1.51 Å, 1 Zn at 2.01 Å, 1 Na at 2.30 Å
O ×8 at 0.7210 0.2354 0.7365; neighbours 1 H at 0.99 Å, 1 C at 1.43 Å, 1 Zn at 2.23 Å, 1 Na at 2.44 Å
O ×8 at 0.4821 0.7674 0.9727; neighbours 1 C at 1.25 Å, 1 Zn at 2.14 Å, 1 Na at 2.37 Å
O ×8 at 0.5202 0.7762 0.6844; neighbours 1 C at 1.26 Å, 1 Zn at 2.13 Å
Volume 130.8 Å³ per formula unit, formation energy -476 kcal/mol